## SrMn2G2 in P-3m1 (No. 164): G = P, As and Sb (calculated, ±5 kJ/mol per atom)

| compound | a (Å) | c (Å) | formation energy (kJ/mol) |
| --- | --- | --- | --- |
| SrMn2P2 | 4.174 | 7.103 | -427 |
| SrMn2As2 | 4.308 | 7.274 | -412 |
| SrMn2Sb2 | 4.595 | 7.713 | -305 |


## SrNi2T3O8 in Amm2 (No. 38): T = La, Nd, Sm and Eu (±0.03 eV per atom)

compound,a (Å),b (Å),c (Å),T–O distance (Å),formation energy (eV per formula unit)
SrNi2La3O8,5.372,5.357,12.648,2.36,-40.12
SrNi2Nd3O8,5.327,5.299,12.345,2.27,-39.94
SrNi2Sm3O8,5.306,5.271,12.236,2.24,-39.64
SrNi2Eu3O8,5.291,5.257,12.210,2.22,-36.83


## SrY2X4 in Pnma (No. 62): X = O, S and Se (±0.7 kcal/mol per atom)

- SrY2O4: a 10.025 Å, b 3.396 Å, c 11.883 Å, volume per formula unit 101.1 Å³, energy of formation -604 kcal/mol
- SrY2S4: a 11.921 Å, b 3.962 Å, c 14.250 Å, volume per formula unit 168.3 Å³, energy of formation -402 kcal/mol
- SrY2Se4: a 12.464 Å, b 4.106 Å, c 14.847 Å, volume per formula unit 190.0 Å³, energy of formation -369 kcal/mol


## ZnXP2O7 in P2_1/c (No. 14): X = Ti, V, Cr, Mn, Fe, Co, Ni and Cu (±0.03 eV per atom)

compound,a (Å),b (Å),c (Å),β (°),X–O distance (Å),formation energy (eV per formula unit)
ZnTiP2O7,7.032,8.497,9.027,112.7,2.16,-27.09
ZnVP2O7,7.003,8.400,9.007,113.2,2.10,-26.69
ZnCrP2O7,7.002,8.299,9.148,110.6,2.01,-25.95
ZnMnP2O7,7.027,8.452,9.047,112.9,2.10,-26.88
ZnFeP2O7,6.986,8.391,8.955,113.1,2.07,-25.33
ZnCoP2O7,6.963,8.308,8.992,113.5,2.05,-24.92
ZnNiP2O7,6.928,8.255,8.962,113.8,2.02,-24.79
ZnCuP2O7,6.894,8.153,9.108,110.6,1.91,-23.64